## Crystal structures (computed, ±0.05 eV/atom)

BaSr2Ca
Space group Cm (No. 8), 8 atoms in the conventional cell
Cell: a = 14.020 Å, b = 4.224 Å, c = 7.327 Å, β = 100.11 °
Ba ×2 at 0.4959 0.0000 0.4937; neighbours 7 Sr at 4.19–4.31 Å, 3 Ca at 4.20–4.23 Å, 2 Ba at 4.22 Å
Sr ×2 at 0.5033 0.5000 0.0025; neighbours 3 Ca at 4.15–4.29 Å, 4 Ba at 4.19–4.27 Å, 5 Sr at 4.19–4.24 Å
Sr ×2 at 0.2516 0.0000 0.7557; neighbours 4 Ca at 4.19–4.27 Å, 5 Sr at 4.19–4.24 Å, 3 Ba at 4.21–4.31 Å
Ca ×2 at 0.2472 0.5000 0.2481; neighbours 7 Sr at 4.15–4.29 Å, 3 Ba at 4.20–4.23 Å, 2 Ca at 4.22 Å
Volume 213.6 Å³ per formula unit, formation energy 0.022 eV/atom

---

BaSrCa2
Space group I4/mmm (No. 139), 8 atoms in the conventional cell
Cell: a = 6.217 Å, c = 10.463 Å
Ba ×2 at 0.5000 0.5000 0.0000; neighbours 8 Ca at 4.06 Å, 4 Sr at 4.40 Å
Sr ×2 at 0.0000 0.0000 0.0000; neighbours 8 Ca at 4.06 Å, 4 Ba at 4.40 Å
Ca ×4 at 0.5000 0.0000 0.2500; neighbours 4 Sr at 4.06 Å, 4 Ba at 4.06 Å, 4 Ca at 4.40 Å
Volume 202.2 Å³ per formula unit, formation energy 0.020 eV/atom

---

Ba2SrCa
Space group I4/mmm (No. 139), 8 atoms in the conventional cell
Cell: a = 6.723 Å, c = 9.659 Å
Ba ×4 at 0.5000 0.0000 0.2500; neighbours 4 Ca at 4.14 Å, 4 Sr at 4.14 Å, 6 Ba at 4.75–4.83 Å
Sr ×2 at 0.0000 0.0000 0.5000; neighbours 8 Ba at 4.14 Å
Ca ×2 at 0.0000 0.0000 0.0000; neighbours 8 Ba at 4.14 Å
Volume 218.3 Å³ per formula unit, formation energy 0.017 eV/atom